## Relaxed crystal structure (calculated, ±1.2 kcal/mol per atom)

Mg6CeZr
Space group Amm2 (No. 38), 16 atoms in the conventional cell
Cell: a = 5.062 Å, b = 6.508 Å, c = 11.565 Å
Ce ×2 at 0.5000 0.5000 0.1896
Mg ×4 at 0.0000 0.7534 0.0732
Mg ×2 at 0.0000 0.0000 0.3268
Mg ×4 at 0.5000 0.2595 0.4264
Mg ×2 at 0.5000 0.0000 0.1689
Zr ×2 at 0.0000 0.5000 0.3152
Volume 190.5 Å³ per formula unit, formation energy 14 kcal/mol